# Polymorphs of NaNb2O4 (computed, from a machine-learned potential, ±5 kJ/mol)

1) P-3m1, 79.8 Å³ per formula unit, relative energy 67.3 kJ/mol; a = 2.961 Å, c = 10.510 Å
   Na: 6 O at 2.32 Å
   Nb: 6 O at 2.05–2.15 Å
   O: 3 Nb at 2.05–2.15 Å, 0 to 3 Na at 2.32 Å
2) P2_1/m, 89.0 Å³ per formula unit, relative energy 0.0 kJ/mol; a = 5.073 Å, b = 5.860 Å, c = 11.981 Å, β = 90.0 °
   Na: 6 O at 2.34–2.53 Å
   Nb: 6 O at 2.06–2.11 Å, 0 to 2 Nb at 2.87–2.89 Å
   O: 3 Nb at 2.06–2.11 Å, 1 to 2 Na at 2.34–2.53 Å